Relaxed crystal structures (computed, from a machine-learned potential, ±0.007 eV/atom)

C
Space group R-3m (No. 166), 24 atoms in the conventional cell
Cell: a = 2.456 Å, c = 53.336 Å
C ×6 at 0.0000 0.0000 0.9689; neighbours 3 C at 1.42 Å
C ×6 at 0.3333 0.6667 0.7601; neighbours 3 C at 1.42 Å
C ×6 at 0.3333 0.6667 0.9066; neighbours 3 C at 1.42 Å
C ×6 at 0.6667 0.3333 0.9689; neighbours 3 C at 1.42 Å
Volume 11.6 Å³ per formula unit, formation energy 0.015 eV/atom

C
Space group P2_1/m (No. 11), 2 atoms in the conventional cell
Cell: a = 1.279 Å, b = 3.403 Å, c = 5.894 Å, β = 90.57 °
C ×2 at 0.4745 0.2500 0.7502; neighbours 2 C at 1.28 Å
Volume 12.8 Å³ per formula unit, formation energy 1.116 eV/atom

C
Space group Pnma (No. 62), 16 atoms in the conventional cell
Cell: a = 9.029 Å, b = 2.513 Å, c = 4.137 Å
C ×4 at 0.1951 0.7500 0.4251; neighbours 4 C at 1.54–1.57 Å
C ×4 at 0.1893 0.2500 0.1997; neighbours 4 C at 1.54–1.59 Å
C ×4 at 0.5207 0.2500 0.4084; neighbours 4 C at 1.50–1.59 Å
C ×4 at 0.4633 0.2500 0.0684; neighbours 4 C at 1.50–1.55 Å
Volume 5.9 Å³ per formula unit, formation energy 0.181 eV/atom

C
Space group I4/mmm (No. 139), 2 atoms in the conventional cell
Cell: a = 1.624 Å, c = 6.332 Å
C ×2 at 0.5000 0.5000 0.5000; neighbours 4 C at 1.62 Å
Volume 8.3 Å³ per formula unit, formation energy 2.813 eV/atom